Crystal structures (computed, ±0.05 eV/atom)

### CaTiSbP3O12
Space group R3c (No. 161), 108 atoms in the conventional cell
Cell: a = 8.763 Å, c = 21.735 Å
Ca ×6 at 0.0000 0.0000 0.9931
Ti ×6 at 0.3333 0.6667 0.8111
Sb ×6 at 0.6667 0.3333 0.6846
P ×18 at 0.0365 0.2896 0.7510
O ×18 at 0.4391 0.5612 0.9663
O ×18 at 0.1810 0.4836 0.7450
O ×18 at 0.8625 0.2709 0.7686
O ×18 at 0.4977 0.8625 0.8561
Volume 240.9 Å³ per formula unit, formation energy -2.645 eV/atom

### Rb
Space group Pm-3n (No. 223), 8 atoms in the conventional cell
Cell: a = 8.863 Å
Rb ×2 at 0.0000 0.0000 0.0000
Rb ×6 at 0.5000 0.2500 0.0000
Volume 87.0 Å³ per formula unit, formation energy 0.014 eV/atom

### PrI2
Space group F-43m (No. 216), 48 atoms in the conventional cell
Cell: a = 12.252 Å
Pr ×16 at 0.1125 0.6125 0.1125
I ×16 at 0.3769 0.3769 0.8769
I ×16 at 0.1393 0.6393 0.8607
Volume 115.0 Å³ per formula unit, formation energy -1.485 eV/atom

### HoRhSn
Space group P-62m (No. 189), 9 atoms in the conventional cell
Cell: a = 7.526 Å, c = 3.705 Å
Ho ×3 at 0.0000 0.4029 0.0000
Sn ×3 at 0.2643 0.2643 0.5000
Rh ×2 at 0.6667 0.3333 0.5000
Rh ×1 at 0.0000 0.0000 0.0000
Volume 60.6 Å³ per formula unit, formation energy -0.996 eV/atom